Relaxed crystal structures (calculated, ±0.04 eV/atom)

### Na3HfTiSi2PO12
Space group P1 (No. 1), 120 atoms in the conventional cell
Cell: a = 8.889 Å, b = 8.890 Å, c = 21.849 Å, α = 89.37 °, β = 89.35 °, γ = 60.14 °
Na: neighbours 6 to 8 O at 2.31–3.04 Å
Hf: neighbours 6 O at 1.95–2.20 Å
Ti: neighbours 6 O at 1.81–2.14 Å
Si: neighbours 4 O at 1.61–1.65 Å
P: neighbours 4 O at 1.52–1.55 Å
O: neighbours 0 to 1 P at 1.52–1.55 Å, 0 to 1 Ti at 1.81–2.14 Å, 1 to 3 Na at 2.31–3.04 Å, 0 to 1 Si at 1.61–1.65 Å, 0 to 1 Hf at 1.95–2.20 Å
Volume 249.5 Å³ per formula unit, formation energy -3.007 eV/atom

### Mo3S7Cl4
Space group P2_1/c (No. 14), 56 atoms in the conventional cell
Cell: a = 9.271 Å, b = 12.043 Å, c = 13.824 Å, β = 123.04 °
Mo ×4 at 0.8846 0.7465 0.2947; neighbours 5 S at 2.36–2.49 Å, 2 Cl at 2.44–2.47 Å, 2 Mo at 2.73 Å
Mo ×4 at 0.3572 0.3849 0.2171; neighbours 5 S at 2.33–2.48 Å, 2 Cl at 2.47–2.54 Å, 2 Mo at 2.71–2.73 Å
Mo ×4 at 0.4022 0.1621 0.2234; neighbours 5 S at 2.34–2.49 Å, 2 Cl at 2.47–2.53 Å, 2 Mo at 2.71–2.73 Å
S ×4 at 0.4007 0.2322 0.8652; neighbours 3 Mo at 2.33–2.36 Å
S ×4 at 0.1787 0.0448 0.2199; neighbours 1 S at 2.03 Å, 2 Mo at 2.48 Å
S ×4 at 0.9392 0.6199 0.9378; neighbours 1 S at 2.02 Å, 2 Mo at 2.38 Å
S ×4 at 0.4105 0.2851 0.0912; neighbours 1 S at 2.03 Å, 2 Mo at 2.38 Å
S ×4 at 0.0953 0.0475 0.7055; neighbours 1 S at 2.02 Å, 2 Mo at 2.48 Å
S ×4 at 0.3759 0.7034 0.7471; neighbours 1 S at 2.03 Å, 2 Mo at 2.47 Å
S ×4 at 0.8862 0.6210 0.4294; neighbours 1 S at 2.03 Å, 2 Mo at 2.39 Å
Cl ×4 at 0.3744 0.9482 0.6112; neighbours 2 Mo at 2.47–2.54 Å
Cl ×4 at 0.9405 0.7626 0.6398; neighbours 1 Mo at 2.47 Å
Cl ×4 at 0.1942 0.7865 0.9112; neighbours 1 Mo at 2.44 Å
Cl ×4 at 0.5271 0.9832 0.8765; neighbours 2 Mo at 2.47–2.53 Å
Volume 323.5 Å³ per formula unit, formation energy -0.799 eV/atom

### K2UMo3O12
Space group C2/c (No. 15), 72 atoms in the conventional cell
Cell: a = 17.570 Å, b = 11.917 Å, c = 5.259 Å, β = 105.00 °
K ×8 at 0.6667 0.6230 0.9207; neighbours 8 O at 2.70–2.88 Å
U ×4 at 0.0000 0.3738 0.7500; neighbours 8 O at 2.26–2.48 Å
Mo ×4 at 0.0000 0.8530 0.7500; neighbours 4 O at 1.72–1.83 Å
Mo ×8 at 0.8442 0.6069 0.6018; neighbours 5 O at 1.71–2.60 Å
O ×8 at 0.9267 0.5366 0.8584; neighbours 1 Mo at 1.90 Å, 2 U at 2.38–2.48 Å
O ×8 at 0.9561 0.7686 0.9651; neighbours 1 Mo at 1.83 Å, 1 U at 2.26 Å, 1 K at 2.71 Å
O ×8 at 0.4265 0.4374 0.5662; neighbours 1 Mo at 1.72 Å, 2 K at 2.75 Å
O ×8 at 0.1056 0.3111 0.5923; neighbours 1 Mo at 1.80 Å, 1 U at 2.34 Å, 1 K at 2.86 Å
O ×8 at 0.7928 0.6981 0.7457; neighbours 1 Mo at 1.71 Å, 2 K at 2.74–2.76 Å
O ×8 at 0.2226 0.4732 0.6291; neighbours 2 Mo at 1.74–2.60 Å, 2 K at 2.70–2.88 Å
Volume 265.9 Å³ per formula unit, formation energy -2.407 eV/atom

### HfW2O8
Space group P2_13 (No. 198), 44 atoms in the conventional cell
Cell: a = 9.153 Å
Hf ×4 at 0.2486 0.7486 0.7514; neighbours 6 O at 2.04–2.09 Å
W ×4 at 0.6491 0.1491 0.3509; neighbours 4 O at 1.73–1.79 Å
W ×4 at 0.9088 0.4088 0.0912; neighbours 5 O at 1.71–2.39 Å
O ×4 at 0.7583 0.2583 0.2417; neighbours 2 W at 1.73–2.39 Å
O ×4 at 0.0168 0.5168 0.9832; neighbours 1 W at 1.71 Å
O ×12 at 0.4620 0.1938 0.3185; neighbours 1 W at 1.79 Å, 1 Hf at 2.09 Å
O ×12 at 0.0439 0.3025 0.1890; neighbours 1 W at 1.81 Å, 1 Hf at 2.04 Å
Volume 191.7 Å³ per formula unit, formation energy -2.591 eV/atom
Same arrangement of atoms: ZrW2O8, CeW2O8

* * *

Relaxed crystal structures (±0.7 kcal/mol per atom)

### RbSr2Cl5
Space group P2_1/c (No. 14), 32 atoms in the conventional cell
Cell: a = 8.929 Å, b = 7.842 Å, c = 12.589 Å, β = 90.21 °
Rb ×4 at 0.5100 0.9461 0.3335; neighbours 9 Cl at 3.19–3.80 Å
Sr ×4 at 0.0010 0.9754 0.3229; neighbours 8 Cl at 2.95–3.08 Å
Sr ×4 at 0.2485 0.9332 0.0062; neighbours 7 Cl at 2.86–3.03 Å
Cl ×4 at 0.5359 0.8262 0.0822; neighbours 2 Sr at 2.86–2.92 Å, 3 Rb at 3.19–3.80 Å
Cl ×4 at 0.2122 0.1671 0.1844; neighbours 3 Sr at 2.92–3.08 Å, 2 Rb at 3.32–3.68 Å
Cl ×4 at 0.2262 0.6908 0.2833; neighbours 3 Sr at 2.96–3.05 Å, 2 Rb at 3.29–3.38 Å
Cl ×4 at 0.2130 0.5487 0.0024; neighbours 3 Sr at 2.95–3.03 Å, 2 Rb at 3.32–3.41 Å
Cl ×4 at 0.0383 0.3393 0.4000; neighbours 4 Sr at 2.91–3.03 Å
Volume 220.4 Å³ per formula unit, formation energy -509 kcal/mol

---

### CdFe2O4
Space group Pnma (No. 62), 28 atoms in the conventional cell
Cell: a = 9.194 Å, b = 2.977 Å, c = 10.611 Å
Cd ×4 at 0.7438 0.7500 0.1529; neighbours 8 O at 2.32–2.60 Å
Fe ×4 at 0.4150 0.2500 0.1053; neighbours 6 O at 1.97–2.06 Å
Fe ×4 at 0.0641 0.7500 0.1151; neighbours 6 O at 1.98–2.07 Å
O ×4 at 0.6176 0.2500 0.0262; neighbours 3 Fe at 2.04–2.06 Å, 2 Cd at 2.32 Å
O ×4 at 0.9168 0.2500 0.0710; neighbours 3 Fe at 1.98–2.07 Å, 2 Cd at 2.35 Å
O ×4 at 0.2049 0.2500 0.1637; neighbours 3 Fe at 2.03 Å, 2 Cd at 2.48 Å
O ×4 at 0.4705 0.7500 0.2169; neighbours 3 Fe at 1.97 Å, 2 Cd at 2.50–2.60 Å
Volume 72.6 Å³ per formula unit, formation energy -256 kcal/mol

---

### RbCuMnS2
Space group I-4m2 (No. 119), 10 atoms in the conventional cell
Cell: a = 3.981 Å, c = 13.512 Å
Rb ×2 at 0.5000 0.0000 0.7500; neighbours 8 S at 3.45 Å
Mn ×2 at 0.5000 0.5000 0.5000; neighbours 4 S at 2.42 Å
Cu ×2 at 0.0000 0.0000 0.5000; neighbours 4 S at 2.42 Å
S ×4 at 0.5000 0.0000 0.3977; neighbours 2 Mn at 2.42 Å, 2 Cu at 2.42 Å, 4 Rb at 3.45 Å
Volume 107.1 Å³ per formula unit, formation energy -124 kcal/mol

---

### BaMgSbF7
Space group P2_1/c (No. 14), 40 atoms in the conventional cell
Cell: a = 5.881 Å, b = 10.511 Å, c = 9.706 Å, β = 95.04 °
Ba ×4 at 0.2354 0.3509 0.0463; neighbours 10 F at 2.58–3.49 Å
Mg ×4 at 0.7897 0.3534 0.7003; neighbours 6 F at 1.91–2.10 Å
Sb ×4 at 0.3087 0.5784 0.6485; neighbours 5 F at 2.03–2.23 Å
F ×4 at 0.3472 0.4738 0.3387; neighbours 1 Mg at 2.01 Å, 1 Sb at 2.09 Å, 1 Ba at 3.13 Å
F ×4 at 0.0389 0.1344 0.0874; neighbours 1 Mg at 1.91 Å, 1 Ba at 2.60 Å
F ×4 at 0.0569 0.6873 0.7401; neighbours 1 Mg at 2.03 Å, 1 Sb at 2.13 Å, 1 Ba at 2.84 Å
F ×4 at 0.6264 0.4782 0.1490; neighbours 1 Sb at 2.06 Å, 2 Ba at 2.77–2.78 Å
F ×4 at 0.4055 0.8061 0.9701; neighbours 1 Mg at 1.99 Å, 1 Sb at 2.23 Å, 1 Ba at 2.70 Å
F ×4 at 0.4643 0.7391 0.7237; neighbours 1 Sb at 2.03 Å, 1 Mg at 2.10 Å, 2 Ba at 2.88–3.49 Å
F ×4 at 0.1045 0.9218 0.6226; neighbours 1 Mg at 1.92 Å, 2 Ba at 2.58–2.64 Å
Volume 149.4 Å³ per formula unit, formation energy -774 kcal/mol